# Crystal structure (calculated, from a machine-learned potential, ±0.7 kcal/mol per atom)

### BaYF5
Space group P4/mmm (No. 123), 7 atoms in the conventional cell
Cell: a = 3.838 Å, c = 6.582 Å
Ba ×1 at 0.0000 0.0000 0.5000
Y ×1 at 0.5000 0.5000 0.0000
F ×4 at 0.0000 0.5000 0.8128
F ×1 at 0.5000 0.5000 0.5000
Volume 97.0 Å³ per formula unit, formation energy -705 kcal/mol